## Mixtures of solids and their lowest-energy products at 0 K (calculated)

3 CdS + 2 Pm = 3 Cd + Pm2S3   -161 ± 6 kcal/mol
La2S3 + Pr = 2 LaS + PrS   -42 ± 5 kcal/mol
RuS2 + OsS2: no products of lower energy found
Cr2S3 + Co: no products of lower energy found


## Reactions of solids, 0 K

3 CdS + 2 YI3 = 3 CdI2 + Y2S3   −16 ± 7 kcal/mol
K2Te + CaBr2 = 2 KBr + CaTe   −30 ± 4 kcal/mol
6 RbF + Al2Se3 = 3 Rb2Se + 2 AlF3   −62 ± 12 kcal/mol
6 AgF + Y2O3 = 3 Ag2O + 2 YF3   −101 ± 7 kcal/mol
ZnI2 + CdBr2 = ZnBr2 + CdI2   −1 ± 1 kcal/mol
6 RbF + Lu2Se3 = 3 Rb2Se + 2 LuF3   −20 ± 12 kcal/mol
YCl3 + LaN = YN + LaCl3   −38 ± 5 kcal/mol
3 SrCl2 + Al2Se3 = 3 SrSe + 2 AlCl3   53 ± 10 kcal/mol


## Isostructural CdQ2S4, Q = Dy, Ho, Tm and Lu, Fd-3m (No. 227) (±0.7 kcal/mol per atom)

compound	a (Å)	Q–S distance (Å)	formation energy (kcal/mol)
CdDy2S4	11.185	2.72	−311
CdHo2S4	11.152	2.71	−312
CdTm2S4	11.087	2.69	−312
CdLu2S4	11.014	2.67	−312